## Crystal structure (calculated, ±0.03 eV/atom)

### RbBrF4
Space group I4/mcm (No. 140), 24 atoms in the conventional cell
Cell: a = 6.910 Å, c = 9.713 Å
Rb ×4 at 0.5000 0.5000 0.5000; neighbours 8 F at 2.95 Å
Br ×4 at 0.5000 0.0000 0.5000; neighbours 4 F at 1.89 Å
F ×16 at 0.3573 0.8573 0.1313; neighbours 1 Br at 1.89 Å, 2 Rb at 2.95 Å
Volume 115.9 Å³ per formula unit, formation energy -1.541 eV/atom